Crystal structures (calculated, machine-learned potential, ±0.05 eV per atom)

### RbLuW2O8
Space group P-3m1 (No. 164), 12 atoms in the conventional cell
Cell: a = 5.925 Å, c = 7.539 Å
Rb ×1 at 0.0000 0.0000 0.5000; neighbours 12 O at 2.98–3.42 Å
Lu ×1 at 0.0000 0.0000 0.0000; neighbours 6 O at 2.19 Å
W ×2 at 0.3333 0.6667 0.7459; neighbours 4 O at 1.74–1.79 Å
O ×6 at 0.1683 0.8317 0.8219; neighbours 1 W at 1.79 Å, 1 Lu at 2.19 Å, 1 Rb at 2.98 Å
O ×2 at 0.3333 0.6667 0.5155; neighbours 1 W at 1.74 Å, 3 Rb at 3.42 Å
Volume 229.2 Å³ per formula unit, formation energy -31.85 eV per formula unit
Same arrangement of atoms: CsYMo2O8, KInW2O8, RbInMo2O8, CsTmW2O8

### Na4Ca2Al2SiS5O24
Space group P1 (No. 1), 114 atoms in the conventional cell
Cell: a = 8.667 Å, b = 8.696 Å, c = 21.989 Å, α = 90.60 °, β = 90.30 °, γ = 119.48 °
Na: neighbours 5 to 9 O at 2.20–3.00 Å
Ca: neighbours 6 to 7 O at 2.18–2.61 Å
Al: neighbours 4 to 6 O at 1.72–2.19 Å
Si: neighbours 4 O at 1.59–1.67 Å
S: neighbours 4 O at 1.44–1.52 Å
O: neighbours 0 to 1 S at 1.44–1.52 Å, 0 to 2 Ca at 2.18–2.61 Å, 0 to 3 Na at 2.20–3.00 Å, 0 to 1 Al at 1.72–2.19 Å, 0 to 1 Si at 1.59–1.67 Å
Volume 480.9 Å³ per formula unit, formation energy -89.18 eV per formula unit

### SrCaZrNbO6
Space group F-43m (No. 216), 40 atoms in the conventional cell
Cell: a = 8.111 Å
Sr ×4 at 0.0000 0.0000 0.0000; neighbours 12 O at 2.87 Å
Ca ×4 at 0.5000 0.5000 0.5000; neighbours 12 O at 2.87 Å
Zr ×4 at 0.2500 0.7500 0.2500; neighbours 6 O at 2.06 Å
Nb ×4 at 0.2500 0.2500 0.2500; neighbours 6 O at 2.00 Å
O ×24 at 0.9960 0.7500 0.2500; neighbours 1 Nb at 2.00 Å, 1 Zr at 2.06 Å, 2 Ca at 2.87 Å, 2 Sr at 2.87 Å
Volume 133.4 Å³ per formula unit, formation energy -32.55 eV per formula unit
Same arrangement of atoms: NaCeMnWO6, NaEuTiSnO6, KLaGdSbO6, NaInSnWO6

### Y5Ru19P12
Space group P-62m (No. 189), 36 atoms in the conventional cell
Cell: a = 12.426 Å, c = 3.937 Å
Y ×3 at 0.0000 0.1844 0.0000; neighbours 6 P at 3.02–3.05 Å, 10 Ru at 3.02–3.32 Å, 4 Y at 3.94–3.97 Å
Y ×2 at 0.6667 0.3333 0.5000; neighbours 6 P at 2.95 Å, 12 Ru at 3.11–3.65 Å, 2 Y at 3.94 Å
P ×3 at 0.0000 0.8160 0.5000; neighbours 5 Ru at 2.29–2.35 Å, 4 Y at 3.02 Å
P ×6 at 0.6926 0.1709 0.0000; neighbours 7 Ru at 2.28–2.77 Å, 2 Y at 2.95 Å
P ×3 at 0.0000 0.3719 0.5000; neighbours 7 Ru at 2.27–2.49 Å, 2 Y at 3.05 Å
Ru ×3 at 0.0000 0.5549 0.5000; neighbours 5 P at 2.27–2.77 Å, 8 Ru at 2.80–2.86 Å, 2 Y at 3.65 Å
Ru ×3 at 0.0000 0.7164 0.0000; neighbours 4 P at 2.29–2.33 Å, 6 Ru at 2.80–2.81 Å, 2 Y at 3.10 Å
Ru ×6 at 0.8064 0.1844 0.5000; neighbours 4 P at 2.35–2.38 Å, 5 Ru at 2.78–2.80 Å, 3 Y at 3.11 Å
Ru ×6 at 0.8745 0.3654 0.0000; neighbours 4 P at 2.28–2.49 Å, 5 Ru at 2.70–2.86 Å, 3 Y at 3.11–3.32 Å
Ru ×1 at 0.0000 0.0000 0.5000; neighbours 3 P at 2.29 Å, 6 Y at 3.02 Å
Volume 526.4 Å³ per formula unit, formation energy -31.60 eV per formula unit
Same arrangement of atoms: Er5Ru19P12, Ca5Rh19P12, Ca5Ir19P12, Dy5Ir19P12

* * *

Crystal structures (±5 kJ/mol per atom)

### Ag15Bi16I64
Space group P-1 (No. 2), 95 atoms in the conventional cell
Cell: a = 8.458 Å, b = 8.528 Å, c = 56.253 Å, α = 93.87 °, β = 90.01 °, γ = 119.68 °
Ag ×1 at 0.5000 0.5000 0.0000
Ag ×2 at 0.8769 0.2552 0.1247
Ag ×2 at 0.3739 0.2470 0.1244
Ag ×2 at 0.6249 0.7499 0.3749
Ag ×2 at 0.2495 0.9995 0.2498
Ag ×2 at 0.7497 0.9998 0.2497
Ag ×2 at 0.1249 0.7500 0.3749
Ag ×1 at 0.0000 0.5000 0.5000
Ag ×1 at 0.5000 0.5000 0.5000
Bi ×1 at 0.0000 0.0000 0.0000
Bi ×2 at 0.1825 0.3687 0.0615
Bi ×2 at 0.5600 0.1232 0.1870
Bi ×2 at 0.3783 0.7482 0.1242
Bi ×2 at 0.9367 0.8743 0.3123
Bi ×2 at 0.1249 0.2498 0.3749
Bi ×2 at 0.7498 0.4992 0.2496
Bi ×2 at 0.3123 0.6248 0.4374
Bi ×1 at 0.5000 0.0000 0.5000
I ×2 at 0.3524 0.6790 0.0281
I ×2 at 0.5385 0.0719 0.0939
I ×2 at 0.3388 0.1520 0.0338
I ×2 at 0.8295 0.1802 0.0321
I ×2 at 0.7173 0.4353 0.1545
I ×2 at 0.5517 0.5760 0.0922
I ×2 at 0.0313 0.5811 0.0907
I ×2 at 0.9108 0.8218 0.2190
I ×2 at 0.8220 0.6667 0.0291
I ×2 at 0.7223 0.9211 0.1575
I ×2 at 0.0299 0.0642 0.0948
I ×2 at 0.1992 0.9212 0.1573
I ×2 at 0.0923 0.1852 0.2797
I ×2 at 0.9250 0.3274 0.2169
I ×2 at 0.4018 0.3279 0.2169
I ×2 at 0.2140 0.4278 0.1552
I ×2 at 0.0971 0.6710 0.2826
I ×2 at 0.2859 0.5719 0.3442
I ×2 at 0.4064 0.8138 0.2198
I ×2 at 0.5738 0.6714 0.2826
I ×2 at 0.4677 0.9355 0.4048
I ×2 at 0.3005 0.0778 0.3420
I ×2 at 0.7772 0.0781 0.3420
I ×2 at 0.5886 0.1776 0.2804
I ×2 at 0.6610 0.3221 0.4693
I ×2 at 0.4725 0.4214 0.4077
I ×2 at 0.9491 0.4217 0.4078
I ×2 at 0.7820 0.5641 0.3450
I ×2 at 0.8429 0.6857 0.5299
I ×2 at 0.6759 0.8281 0.4671
I ×2 at 0.1523 0.8283 0.4672
I ×2 at 0.9639 0.9279 0.4056
Volume 3514.3 Å³ per formula unit, formation energy -3215 kJ/mol

### SrCa7Co6Fe2O24
Space group P1 (No. 1), 40 atoms in the conventional cell
Cell: a = 7.488 Å, b = 7.500 Å, c = 7.504 Å, α = 89.89 °, β = 89.90 °, γ = 89.23 °
Sr ×1 at 0.7631 0.0107 0.2491
Ca ×1 at 0.7308 0.4805 0.7539
Ca ×1 at 0.7256 0.9815 0.7541
Ca ×1 at 0.2258 0.4836 0.7523
Ca ×1 at 0.2374 0.9747 0.7525
Ca ×1 at 0.7654 0.5216 0.2476
Ca ×1 at 0.2753 0.5171 0.2466
Ca ×1 at 0.2679 0.0252 0.2460
Fe ×1 at 0.0012 0.7489 0.9991
Fe ×1 at 0.0006 0.2502 0.9990
Co ×1 at 0.4990 0.7484 0.9986
Co ×1 at 0.4986 0.2525 0.9987
Co ×1 at 0.0010 0.7477 0.5016
Co ×1 at 0.0007 0.2493 0.5017
Co ×1 at 0.4981 0.7493 0.5004
Co ×1 at 0.4990 0.2527 0.5022
O ×1 at 0.9774 0.7921 0.7577
O ×1 at 0.0442 0.2191 0.7587
O ×1 at 0.5325 0.7228 0.7565
O ×1 at 0.4698 0.2895 0.7612
O ×1 at 0.0242 0.7091 0.2422
O ×1 at 0.9632 0.2823 0.2410
O ×1 at 0.4650 0.7797 0.2421
O ×1 at 0.5206 0.2263 0.2388
O ×1 at 0.7534 0.7801 0.0250
O ×1 at 0.7536 0.2131 0.9589
O ×1 at 0.2481 0.7082 0.9659
O ×1 at 0.2460 0.2916 0.0370
O ×1 at 0.7654 0.7749 0.4812
O ×1 at 0.7355 0.2162 0.5354
O ×1 at 0.2362 0.7136 0.5283
O ×1 at 0.2627 0.2878 0.4703
O ×1 at 0.9635 0.4988 0.9583
O ×1 at 0.0411 0.9994 0.0363
O ×1 at 0.5430 0.5028 0.0348
O ×1 at 0.4602 0.9998 0.9654
O ×1 at 0.9656 0.4823 0.5352
O ×1 at 0.0376 0.0156 0.4695
O ×1 at 0.5354 0.5129 0.4693
O ×1 at 0.4664 0.9883 0.5275
Volume 421.3 Å³ per formula unit, formation energy -7638 kJ/mol

### MgGaH4
Space group P2_1 (No. 4), 24 atoms in the conventional cell
Cell: a = 6.771 Å, b = 6.359 Å, c = 6.775 Å, β = 96.39 °
Mg ×2 at 0.3652 0.9357 0.4533
Mg ×2 at 0.0223 0.5804 0.1188
Ga ×2 at 0.6492 0.8841 0.1339
Ga ×2 at 0.0778 0.6278 0.5191
H ×2 at 0.7776 0.9347 0.3499
H ×2 at 0.3070 0.5323 0.0435
H ×2 at 0.4872 0.1837 0.5178
H ×2 at 0.9541 0.3408 0.9881
H ×2 at 0.7952 0.3175 0.3491
H ×2 at 0.2899 0.1462 0.8916
H ×2 at 0.1117 0.0986 0.3485
H ×2 at 0.5759 0.4184 0.8259
Volume 72.5 Å³ per formula unit, formation energy 24 kJ/mol

### Li10Cr9Ti11O40
Space group P-1 (No. 2), 70 atoms in the conventional cell
Cell: a = 5.853 Å, b = 5.855 Å, c = 24.173 Å, α = 89.97 °, β = 83.18 °, γ = 60.13 °
Li ×2 at 0.6550 0.4239 0.7762
Li ×2 at 0.7487 0.3763 0.6249
Li ×2 at 0.0506 0.2254 0.1751
Li ×2 at 0.4526 0.0268 0.5746
Li ×2 at 0.1462 0.1752 0.0243
Ti ×1 at 0.5000 0.5000 0.5000
Ti ×2 at 0.3096 0.0889 0.8001
Ti ×2 at 0.7061 0.9024 0.6976
Ti ×2 at 0.2007 0.4031 0.6991
Ti ×1 at 0.0000 0.0000 0.5000
Ti ×2 at 0.9020 0.3027 0.8997
Ti ×1 at 0.5000 0.5000 0.0000
Cr ×2 at 0.2012 0.8998 0.7001
Cr ×2 at 0.1029 0.7000 0.5995
Cr ×1 at 0.0000 0.5000 0.5000
Cr ×2 at 0.6000 0.2000 0.0996
Cr ×2 at 0.5993 0.6996 0.0998
O ×2 at 0.4889 0.7823 0.7484
O ×2 at 0.0388 0.2339 0.7483
O ×2 at 0.8027 0.3445 0.5428
O ×2 at 0.0045 0.7474 0.7426
O ×2 at 0.3671 0.5654 0.6532
O ×2 at 0.7095 0.6173 0.4529
O ×2 at 0.9143 0.5673 0.6521
O ×2 at 0.9140 0.0203 0.6527
O ×2 at 0.2893 0.8341 0.5463
O ×2 at 0.4864 0.2323 0.7484
O ×2 at 0.8364 0.8366 0.5470
O ×2 at 0.3963 0.0535 0.6571
O ×2 at 0.8884 0.0292 0.1480
O ×2 at 0.4351 0.0319 0.1484
O ×2 at 0.7628 0.3687 0.0514
O ×2 at 0.3990 0.5495 0.1421
O ×2 at 0.1999 0.1501 0.9424
O ×2 at 0.3106 0.8170 0.0517
O ×2 at 0.3102 0.3705 0.0517
O ×2 at 0.8873 0.5833 0.1481
Volume 711.7 Å³ per formula unit, formation energy -19042 kJ/mol